Crystal structures (computed, ±1.2 kcal/mol per atom)

### CdFe3Sn2S8
Space group Imm2 (No. 44), 28 atoms in the conventional cell
Cell: a = 7.107 Å, b = 7.322 Å, c = 10.190 Å
Cd ×2 at 0.5000 0.0000 0.2321; neighbours 4 S at 2.47–2.50 Å
Fe ×2 at 0.0000 0.0000 0.0113; neighbours 4 S at 2.38–2.41 Å
Fe ×4 at 0.7510 0.0000 0.6256; neighbours 6 S at 2.29–2.38 Å
Sn ×4 at 0.0000 0.2500 0.3743; neighbours 6 S at 2.52–2.57 Å
S ×4 at 0.2475 0.0000 0.8544; neighbours 2 Fe at 2.33–2.38 Å, 2 Sn at 2.57 Å
S ×4 at 0.5000 0.2143 0.6285; neighbours 3 Fe at 2.38–2.41 Å, 1 Sn at 2.52 Å
S ×4 at 0.2452 0.0000 0.4014; neighbours 1 Fe at 2.29 Å, 1 Cd at 2.50 Å, 2 Sn at 2.54 Å
S ×4 at 0.0000 0.7977 0.6191; neighbours 2 Fe at 2.31 Å, 1 Cd at 2.47 Å, 1 Sn at 2.52 Å
Volume 265.1 Å³ per formula unit, formation energy -163 kcal/mol

### Cd3FeSe4
Space group P3m1 (No. 156), 8 atoms in the conventional cell
Cell: a = 4.229 Å, c = 13.831 Å
Cd ×1 at 0.0000 0.0000 0.7581; neighbours 4 Se at 2.61 Å
Cd ×1 at 0.0000 0.0000 0.2443; neighbours 4 Se at 2.61 Å
Cd ×1 at 0.6667 0.3333 0.5009; neighbours 4 Se at 2.61 Å
Fe ×1 at 0.6667 0.3333 0.9973; neighbours 4 Se at 2.48–2.53 Å
Se ×1 at 0.0000 0.0000 0.9480; neighbours 3 Fe at 2.53 Å, 1 Cd at 2.63 Å
Se ×1 at 0.0000 0.0000 0.4341; neighbours 4 Cd at 2.61 Å
Se ×1 at 0.6667 0.3333 0.6906; neighbours 4 Cd at 2.61 Å
Se ×1 at 0.6667 0.3333 0.1767; neighbours 1 Fe at 2.48 Å, 3 Cd at 2.61 Å
Volume 214.2 Å³ per formula unit, formation energy -115 kcal/mol

### Cd3Ga
Space group P6_3/mmc (No. 194), 8 atoms in the conventional cell
Cell: a = 5.995 Å, c = 5.305 Å
Cd ×6 at 0.3346 0.1673 0.7500; neighbours 8 Cd at 2.99–3.17 Å, 4 Ga at 3.00–3.16 Å
Ga ×2 at 0.6667 0.3333 0.2500; neighbours 12 Cd at 3.00–3.16 Å
Volume 82.5 Å³ per formula unit, formation energy 6 kcal/mol
Same arrangement of atoms: NaBi3

### Cd3Ga2Ge3O12
Space group Ia-3d (No. 230), 160 atoms in the conventional cell
Cell: a = 12.141 Å
Cd ×24 at 0.1250 0.0000 0.2500; neighbours 8 O at 2.34–2.48 Å
Ga ×16 at 0.5000 0.5000 0.5000; neighbours 6 O at 1.97 Å
Ge ×24 at 0.3750 0.0000 0.2500; neighbours 4 O at 1.76 Å
O ×96 at 0.0990 0.1996 0.2824; neighbours 1 Ge at 1.76 Å, 1 Ga at 1.97 Å, 2 Cd at 2.34–2.48 Å
Volume 223.7 Å³ per formula unit, formation energy -894 kcal/mol
Same arrangement of atoms: Cr2Fe3Si3O12, Mg3Sc2Ge3O12, Na3Al2P3O12, Ca3Y2Si3O12

### CdIn2Ga
Space group Immm (No. 71), 8 atoms in the conventional cell
Cell: a = 4.547 Å, b = 4.578 Å, c = 8.695 Å
Cd ×2 at 0.0000 0.5000 0.5000; neighbours 8 In at 3.15 Å, 4 Ga at 3.23 Å
In ×4 at 0.5000 0.5000 0.2498; neighbours 4 Ga at 3.14 Å, 4 Cd at 3.15 Å, 4 In at 3.23 Å
Ga ×2 at 0.0000 0.5000 0.0000; neighbours 8 In at 3.14 Å, 4 Cd at 3.23 Å
Volume 90.5 Å³ per formula unit, formation energy 4 kcal/mol

### CdInGaS4
Space group P-3m1 (No. 164), 14 atoms in the conventional cell
Cell: a = 3.843 Å, c = 24.810 Å
Cd ×2 at 0.0000 0.0000 0.2426; neighbours 6 S at 2.63 Å
In ×2 at 0.6667 0.3333 0.3948; neighbours 4 S at 2.36–2.49 Å
Ga ×2 at 0.6667 0.3333 0.9023; neighbours 4 S at 2.18–2.40 Å
S ×2 at 0.6667 0.3333 0.5596; neighbours 3 In at 2.49 Å
S ×2 at 0.3333 0.6667 0.7004; neighbours 1 In at 2.36 Å, 3 Cd at 2.63 Å
S ×2 at 0.6667 0.3333 0.0609; neighbours 3 Ga at 2.40 Å
S ×2 at 0.6667 0.3333 0.8142; neighbours 1 Ga at 2.18 Å, 3 Cd at 2.63 Å
Volume 158.6 Å³ per formula unit, formation energy -122 kcal/mol